## Relaxed crystal structure (calculated, ±6 kJ/mol per atom)

ThCoAl
Space group Amm2 (No. 38), 18 atoms in the conventional cell
Cell: a = 3.350 Å, b = 10.030 Å, c = 10.869 Å
Th ×4 at 0.5000 0.6840 0.9632; neighbours 6 Co at 2.68–3.34 Å, 3 Al at 3.05–3.34 Å, 7 Th at 3.35–4.99 Å
Th ×2 at 0.0000 0.5000 0.4694; neighbours 6 Al at 3.18 Å, 4 Co at 3.26–4.17 Å, 6 Th at 3.35–3.59 Å
Al ×2 at 0.5000 0.5000 0.2190; neighbours 6 Co at 2.45–2.57 Å, 4 Th at 3.20–3.34 Å
Al ×4 at 0.5000 0.6316 0.6867; neighbours 2 Co at 2.46 Å, 1 Al at 2.64 Å, 4 Th at 3.05–3.18 Å
Co ×2 at 0.0000 0.5000 0.0544; neighbours 2 Al at 2.45 Å, 4 Th at 2.68 Å, 4 Co at 2.72–3.35 Å
Co ×4 at 0.0000 0.3054 0.2291; neighbours 4 Al at 2.46–2.57 Å, 3 Co at 2.72–3.35 Å, 6 Th at 3.26–4.17 Å
Volume 60.9 Å³ per formula unit, formation energy -24 kJ/mol

* * *

## Relaxed crystal structures (±0.05 eV per atom)

### Na5Nb2Si5Ge2PO24
Space group P1 (No. 1), 117 atoms in the conventional cell
Cell: a = 8.685 Å, b = 8.692 Å, c = 21.673 Å, α = 89.77 °, β = 89.87 °, γ = 60.06 °
Na: neighbours 6 to 8 O at 2.25–2.99 Å
Nb: neighbours 6 O at 1.86–2.07 Å
Si: neighbours 4 O at 1.59–1.65 Å
Ge: neighbours 6 O at 1.78–2.10 Å
P: neighbours 4 O at 1.51–1.55 Å
O: neighbours 0 to 1 Si at 1.59–1.65 Å, 0 to 1 Ge at 1.78–2.10 Å, 0 to 3 Na at 2.25–2.99 Å, 0 to 1 Nb at 1.86–2.07 Å, 0 to 1 P at 1.51–1.55 Å
Volume 472.6 Å³ per formula unit, formation energy -104.34 eV per formula unit

---

### Co2OF3
Space group Imma (No. 74), 24 atoms in the conventional cell
Cell: a = 6.192 Å, b = 6.689 Å, c = 6.336 Å
Co ×4 at 0.0000 0.7500 0.7847
Co ×4 at 0.2500 0.7500 0.2500
O ×4 at 0.0000 0.7500 0.0584
F ×4 at 0.5000 0.7500 0.0287
F ×8 at 0.2500 0.5571 0.7500
Volume 65.6 Å³ per formula unit, formation energy -11.49 eV per formula unit

---

### Mn3WO6
Space group R-3 (No. 148), 60 atoms in the conventional cell
Cell: a = 8.849 Å, c = 10.420 Å
Mn ×18 at 0.2288 0.2688 0.7092
W ×3 at 0.6667 0.3333 0.3333
W ×3 at 0.0000 0.0000 0.5000
O ×18 at 0.5012 0.8598 0.5660
O ×18 at 0.1827 0.0207 0.6106
Volume 117.8 Å³ per formula unit, formation energy -21.74 eV per formula unit
Same arrangement of atoms: La3ScO6, Mg3TeO6, Li3FeF6, Lu3AlO6

---

### CoSbO3
Space group R3m (No. 160), 15 atoms in the conventional cell
Cell: a = 5.397 Å, c = 6.691 Å
Co ×3 at 0.6667 0.3333 0.3370
Sb ×3 at 0.6667 0.3333 0.9194
O ×9 at 0.8220 0.6440 0.1367
Volume 56.3 Å³ per formula unit, formation energy -5.80 eV per formula unit
Same arrangement of atoms: BiPtO3

---

### CsMgN
Space group Pnma (No. 62), 12 atoms in the conventional cell
Cell: a = 10.518 Å, b = 3.874 Å, c = 7.359 Å
Cs ×4 at 0.6713 0.7500 0.5163
Mg ×4 at 0.5151 0.7500 0.1112
N ×4 at 0.9710 0.7500 0.6765
Volume 75.0 Å³ per formula unit, formation energy -0.57 eV per formula unit

---

### KI
Space group Cmcm (No. 63), 8 atoms in the conventional cell
Cell: a = 4.843 Å, b = 8.328 Å, c = 8.464 Å
K ×4 at 0.5000 0.0000 0.5000
I ×4 at 0.0000 0.8345 0.7500
Volume 85.3 Å³ per formula unit, formation energy -3.36 eV per formula unit

---

### MgTb2S4
Space group Pnma (No. 62), 28 atoms in the conventional cell
Cell: a = 13.422 Å, b = 7.878 Å, c = 6.506 Å
Tb ×4 at 0.5000 0.5000 0.0000
Tb ×4 at 0.7300 0.2500 0.4896
Mg ×4 at 0.5976 0.7500 0.4192
S ×8 at 0.6712 0.5106 0.2344
S ×4 at 0.5683 0.2500 0.7428
S ×4 at 0.5904 0.7500 0.7841
Volume 172.0 Å³ per formula unit, formation energy -15.05 eV per formula unit

---

### Ti2ReGa
Space group P4/mmm (No. 123), 4 atoms in the conventional cell
Cell: a = 4.327 Å, c = 3.234 Å
Ti ×2 at 0.0000 0.5000 0.5000
Ga ×1 at 0.0000 0.0000 0.0000
Re ×1 at 0.5000 0.5000 0.0000
Volume 60.6 Å³ per formula unit, formation energy -1.86 eV per formula unit
Same arrangement of atoms: Ti2OsZn